## Relaxed crystal structures (computed, machine-learned potential, ±0.7 kcal/mol per atom)

### LiCrSi2O6
Space group P2_1/c (No. 14), 40 atoms in the conventional cell
Cell: a = 9.148 Å, b = 8.561 Å, c = 5.210 Å, β = 102.58 °
Li ×4 at 0.7500 0.9904 0.5182; neighbours 5 O at 2.04–2.27 Å
Cr ×4 at 0.7503 0.3426 0.5201; neighbours 6 O at 1.91–2.05 Å
Si ×4 at 0.4501 0.3410 0.7285; neighbours 4 O at 1.59–1.64 Å
Si ×4 at 0.0516 0.3400 0.3051; neighbours 4 O at 1.59–1.64 Å
O ×4 at 0.6106 0.7287 0.0232; neighbours 2 Si at 1.62 Å, 1 Li at 2.27 Å
O ×4 at 0.3664 0.8331 0.6998; neighbours 1 Si at 1.64 Å, 2 Cr at 1.99–2.04 Å, 1 Li at 2.04 Å
O ×4 at 0.8675 0.3343 0.2383; neighbours 1 Si at 1.64 Å, 2 Cr at 2.00–2.05 Å, 1 Li at 2.05 Å
O ×4 at 0.6170 0.0125 0.8093; neighbours 1 Si at 1.59 Å, 1 Cr at 1.91 Å, 1 Li at 2.15 Å
O ×4 at 0.1064 0.2844 0.6091; neighbours 2 Si at 1.63 Å
O ×4 at 0.1255 0.5041 0.2646; neighbours 1 Si at 1.59 Å, 1 Cr at 1.93 Å, 1 Li at 2.05 Å
Volume 99.6 Å³ per formula unit, formation energy -667 kcal/mol

---

### Li2CrSiO4
Space group P3_121 (No. 152), 24 atoms in the conventional cell
Cell: a = 5.002 Å, c = 11.486 Å
Li ×6 at 0.3297 0.8912 0.5856; neighbours 4 O at 1.92–2.03 Å
Cr ×3 at 0.0000 0.4542 0.1667; neighbours 4 O at 2.01–2.05 Å
Si ×3 at 0.0000 0.1976 0.6667; neighbours 4 O at 1.63 Å
O ×6 at 0.1351 0.8452 0.9607; neighbours 1 Si at 1.63 Å, 2 Li at 1.99–2.03 Å, 1 Cr at 2.01 Å
O ×6 at 0.1178 0.4404 0.5585; neighbours 1 Si at 1.63 Å, 2 Li at 1.92–1.98 Å, 1 Cr at 2.05 Å
Volume 83.0 Å³ per formula unit, formation energy -472 kcal/mol
Same arrangement of atoms: Li2CoSiO4, Li2CuSiO4

---

### LiCrSi3O8
Space group P-1 (No. 2), 26 atoms in the conventional cell
Cell: a = 7.288 Å, b = 7.450 Å, c = 7.562 Å, α = 89.36 °, β = 81.85 °, γ = 63.44 °
Li ×2 at 0.2487 0.0726 0.2784; neighbours 4 O at 1.96–2.36 Å
Cr ×2 at 0.1434 0.8770 0.8237; neighbours 5 O at 1.94–2.21 Å, 1 Si at 2.37 Å
Si ×2 at 0.5911 0.6841 0.4536; neighbours 3 O at 1.62–1.67 Å, 1 Si at 2.32 Å
Si ×2 at 0.2171 0.6436 0.4692; neighbours 3 O at 1.61–1.65 Å, 1 Si at 2.32 Å
Si ×2 at 0.9086 0.7898 0.2253; neighbours 3 O at 1.61–1.72 Å, 1 Cr at 2.37 Å
O ×2 at 0.1521 0.0316 0.0491; neighbours 1 O at 1.52 Å, 1 Li at 2.04 Å, 2 Cr at 2.04–2.09 Å
O ×2 at 0.1049 0.6194 0.3053; neighbours 2 Si at 1.62 Å
O ×2 at 0.5527 0.8368 0.6304; neighbours 1 O at 1.51 Å, 1 Si at 1.67 Å, 1 Li at 2.05 Å
O ×2 at 0.0485 0.7899 0.6298; neighbours 1 Si at 1.61 Å, 1 Cr at 1.94 Å, 1 Li at 1.96 Å
O ×2 at 0.9644 0.7496 0.9958; neighbours 1 O at 1.52 Å, 1 Si at 1.72 Å, 1 Cr at 2.21 Å
O ×2 at 0.3667 0.7481 0.3874; neighbours 2 Si at 1.64–1.65 Å, 1 Li at 2.36 Å
O ×2 at 0.7143 0.7425 0.2857; neighbours 2 Si at 1.61 Å
O ×2 at 0.5583 0.2639 0.2569; neighbours 1 O at 1.51 Å, 1 Cr at 1.95 Å
Volume 181.5 Å³ per formula unit, formation energy -560 kcal/mol

---

### LiCrSi2O6
Space group P1 (No. 1), 80 atoms in the conventional cell
Cell: a = 5.093 Å, b = 8.603 Å, c = 18.015 Å, α = 89.87 °, β = 89.90 °, γ = 89.99 °
Li: neighbours 6 O at 1.95–2.48 Å
Cr: neighbours 6 O at 1.88–2.25 Å
Si: neighbours 4 O at 1.57–1.72 Å
O: neighbours 1 to 2 Si at 1.57–1.72 Å, 0 to 2 Li at 1.95–2.48 Å, 0 to 2 Cr at 1.88–2.25 Å
Volume 98.7 Å³ per formula unit, formation energy -654 kcal/mol

---

## Relaxed crystal structures (±0.03 eV/atom)

LiCrSiO4
Space group P4_322 (No. 95), 28 atoms in the conventional cell
Cell: a = 5.591 Å, c = 7.894 Å
Li ×4 at 0.5000 0.7197 0.0000; neighbours 6 O at 1.96–2.15 Å
Cr ×4 at 0.0000 0.7359 0.0000; neighbours 6 O at 1.93–2.01 Å
Si ×4 at 0.7543 0.7543 0.6250; neighbours 4 O at 1.62–1.67 Å
O ×8 at 0.4867 0.7604 0.2600; neighbours 1 Si at 1.62 Å, 1 Cr at 1.93 Å, 2 Li at 1.96–2.07 Å
O ×8 at 0.7599 0.9962 0.5001; neighbours 1 Si at 1.67 Å, 2 Cr at 1.98–2.01 Å, 1 Li at 2.15 Å
Volume 61.7 Å³ per formula unit, formation energy -2.726 eV/atom
Same arrangement of atoms: LiMnFeO4, LiMnNbO4, LiCoFeO4, LiCrSnO4

Li2Cr2Si2O9
Space group Pc (No. 7), 60 atoms in the conventional cell
Cell: a = 13.741 Å, b = 8.246 Å, c = 5.123 Å, β = 90.04 °
Li ×2 at 0.8362 0.6975 0.6181; neighbours 6 O at 2.01–2.47 Å
Li ×2 at 0.6563 0.2224 0.0730; neighbours 6 O at 1.99–2.30 Å
Li ×2 at 0.3394 0.7028 0.3759; neighbours 5 O at 2.02–2.40 Å
Li ×2 at 0.1628 0.2006 0.8751; neighbours 5 O at 2.04–2.40 Å
Cr ×2 at 0.8291 0.0910 0.6060; neighbours 6 O at 1.74–2.09 Å
Cr ×2 at 0.6748 0.5932 0.0771; neighbours 6 O at 1.77–2.12 Å
Cr ×2 at 0.3286 0.0927 0.4008; neighbours 6 O at 1.75–2.08 Å
Cr ×2 at 0.1726 0.5929 0.9027; neighbours 6 O at 1.75–2.09 Å
Si ×2 at 0.9749 0.5957 0.2402; neighbours 4 O at 1.59–1.63 Å
Si ×2 at 0.5267 0.0965 0.7380; neighbours 4 O at 1.59–1.63 Å
Si ×2 at 0.4735 0.5953 0.7642; neighbours 4 O at 1.59–1.63 Å
Si ×2 at 0.0260 0.0964 0.2636; neighbours 4 O at 1.59–1.63 Å
O ×2 at 0.9326 0.5229 0.5139; neighbours 2 Si at 1.62 Å, 1 Li at 2.03 Å
O ×2 at 0.9280 0.7721 0.2206; neighbours 1 Si at 1.59 Å, 1 Cr at 1.86 Å, 1 Li at 2.47 Å
O ×2 at 0.9075 0.0958 0.2568; neighbours 1 Si at 1.63 Å, 2 Cr at 2.03–2.09 Å, 1 Li at 2.09 Å
O ×2 at 0.7668 0.9269 0.4005; neighbours 2 Cr at 1.74–1.92 Å, 2 Li at 2.15–2.39 Å
O ×2 at 0.7482 0.7500 0.9459; neighbours 2 Cr at 1.77–1.90 Å, 2 Li at 2.11–2.30 Å
O ×2 at 0.7326 0.5779 0.4184; neighbours 2 Cr at 1.81–1.92 Å, 2 Li at 2.01–2.11 Å
O ×2 at 0.5912 0.5933 0.7543; neighbours 1 Si at 1.62 Å, 1 Li at 1.99 Å, 2 Cr at 2.01–2.12 Å
O ×2 at 0.5745 0.7276 0.2283; neighbours 1 Si at 1.59 Å, 1 Cr at 1.93 Å, 1 Li at 2.13 Å
O ×2 at 0.5682 0.9780 0.5117; neighbours 2 Si at 1.62 Å, 1 Li at 2.07 Å
O ×2 at 0.4307 0.4765 0.9897; neighbours 2 Si at 1.63 Å, 1 Li at 2.02 Å
O ×2 at 0.4282 0.2276 0.2848; neighbours 1 Si at 1.59 Å, 1 Cr at 1.86 Å
O ×2 at 0.4081 0.0955 0.7461; neighbours 1 Si at 1.63 Å, 1 Li at 2.03 Å, 2 Cr at 2.06–2.08 Å
O ×2 at 0.2666 0.0745 0.1038; neighbours 2 Cr at 1.75–1.93 Å, 2 Li at 2.12–2.40 Å
O ×2 at 0.2502 0.7502 0.0622; neighbours 2 Cr at 1.87 Å, 2 Li at 2.04 Å
O ×2 at 0.2337 0.5749 0.6049; neighbours 2 Cr at 1.75–1.92 Å, 2 Li at 2.14–2.40 Å
O ×2 at 0.0928 0.5961 0.2487; neighbours 1 Si at 1.62 Å, 1 Li at 2.04 Å, 2 Cr at 2.06–2.09 Å
O ×2 at 0.0713 0.7269 0.7867; neighbours 1 Si at 1.59 Å, 1 Cr at 1.87 Å
O ×2 at 0.0677 0.9755 0.4882; neighbours 2 Si at 1.63 Å, 1 Li at 2.04 Å
Volume 145.1 Å³ per formula unit, formation energy -2.546 eV/atom

Li2Cr2Si5O13
Space group P-1 (No. 2), 44 atoms in the conventional cell
Cell: a = 7.570 Å, b = 7.748 Å, c = 9.688 Å, α = 83.26 °, β = 68.65 °, γ = 69.11 °
Li ×2 at 0.2244 0.0603 0.8351; neighbours 4 O at 1.87–2.26 Å
Li ×2 at 0.1611 0.3952 0.7397; neighbours 4 O at 1.87–2.05 Å
Cr ×2 at 0.0304 0.1467 0.6013; neighbours 5 O at 2.00–2.55 Å
Cr ×2 at 0.4260 0.8419 0.4074; neighbours 5 O at 2.03–2.35 Å
Si ×2 at 0.1727 0.2243 0.2603; neighbours 4 O at 1.60–1.64 Å
Si ×2 at 0.2018 0.6934 0.0502; neighbours 4 O at 1.59–1.66 Å
Si ×2 at 0.3239 0.4545 0.4046; neighbours 4 O at 1.60–1.65 Å
Si ×2 at 0.2342 0.7502 0.7397; neighbours 4 O at 1.60–1.65 Å
Si ×2 at 0.6111 0.7142 0.0490; neighbours 4 O at 1.59–1.64 Å
O ×2 at 0.0071 0.7664 0.1937; neighbours 1 Si at 1.59 Å, 2 Li at 1.88–1.99 Å, 1 Cr at 2.06 Å
O ×2 at 0.1782 0.0577 0.3763; neighbours 1 Si at 1.61 Å, 3 Cr at 2.11–2.55 Å
O ×2 at 0.3266 0.1555 0.0934; neighbours 2 Si at 1.63 Å
O ×2 at 0.2218 0.3895 0.3066; neighbours 2 Si at 1.60–1.64 Å
O ×2 at 0.0532 0.6777 0.7507; neighbours 2 Si at 1.62–1.64 Å, 1 Li at 2.05 Å
O ×2 at 0.3958 0.6984 0.0766; neighbours 2 Si at 1.59 Å
O ×2 at 0.2142 0.6717 0.4335; neighbours 1 Si at 1.60 Å, 2 Cr at 2.00–2.35 Å
O ×2 at 0.3265 0.3215 0.5444; neighbours 1 Si at 1.60 Å, 1 Li at 1.87 Å, 1 Cr at 2.03 Å
O ×2 at 0.5609 0.4236 0.3008; neighbours 2 Si at 1.60–1.65 Å
O ×2 at 0.3812 0.2089 0.8086; neighbours 1 Si at 1.59 Å, 2 Li at 1.87–2.04 Å, 1 Cr at 2.06 Å
O ×2 at 0.2236 0.4928 0.9987; neighbours 2 Si at 1.62 Å
O ×2 at 0.2581 0.9197 0.6307; neighbours 1 Si at 1.60 Å, 2 Cr at 2.06–2.10 Å, 1 Li at 2.26 Å
O ×2 at 0.1820 0.8277 0.9064; neighbours 2 Si at 1.65 Å, 1 Li at 1.95 Å
Volume 247.2 Å³ per formula unit, formation energy -2.846 eV/atom

---

## Crystal structures of LiCrSi2O6 (±6 kJ/mol)

1) P2_1/c, 99.6 Å³ per formula unit, energy above the lowest 0.2 kJ/mol; a = 9.148 Å, b = 8.561 Å, c = 5.210 Å, β = 102.6 °
   Li: 5 O at 2.04–2.27 Å
   Cr: 6 O at 1.91–2.05 Å
   Si: 4 O at 1.59–1.64 Å
   O: 1 to 2 Si at 1.59–1.64 Å, 0 to 1 Li at 2.04–2.27 Å, 0 to 2 Cr at 1.91–2.05 Å
2) Pbca, 99.5 Å³ per formula unit, energy above the lowest 0.0 kJ/mol; a = 5.208 Å, b = 17.836 Å, c = 8.572 Å
   Li: 5 O at 2.04–2.29 Å
   Cr: 6 O at 1.92–2.05 Å
   Si: 4 O at 1.59–1.64 Å
   O: 1 to 2 Si at 1.59–1.64 Å, 0 to 2 Cr at 1.92–2.05 Å, 0 to 1 Li at 2.04–2.29 Å
3) C2/c, 100.6 Å³ per formula unit, energy above the lowest 1.9 kJ/mol; a = 9.531 Å, b = 8.557 Å, c = 5.261 Å, β = 110.3 °
   Li: 4 O at 2.04–2.14 Å
   Cr: 6 O at 1.92–2.05 Å
   Si: 4 O at 1.59–1.64 Å
   O: 1 to 2 Si at 1.59–1.64 Å, 0 to 2 Cr at 1.92–2.05 Å, 0 to 1 Li at 2.04–2.14 Å

---

## Crystal structures of LiCrSi3O8 (±2 kcal/mol)

a) P-1, 137.8 Å³ per formula unit, relative energy 0.0 kcal/mol; a = 6.934 Å, b = 7.131 Å, c = 7.136 Å, α = 61.1 °, β = 77.3 °, γ = 63.2 °
   Li: 4 O at 1.94–2.18 Å
   Cr: 6 O at 1.93–2.12 Å
   Si: 4 O at 1.58–1.68 Å
   O: 1 to 2 Si at 1.58–1.68 Å, 0 to 2 Cr at 1.93–2.12 Å, 0 to 1 Li at 1.94–2.18 Å
b) P-1, 181.5 Å³ per formula unit, relative energy 303.0 kcal/mol; a = 7.288 Å, b = 7.450 Å, c = 7.562 Å, α = 89.4 °, β = 81.9 °, γ = 63.4 °
   Li: 4 O at 1.96–2.36 Å
   Cr: 5 O at 1.94–2.21 Å, 1 Si at 2.37 Å
   Si: 3 O at 1.61–1.72 Å, 0 to 1 Si at 2.32 Å, 0 to 1 Cr at 2.37 Å
   O: 0 to 1 O at 1.51–1.52 Å, 0 to 1 Li at 1.96–2.36 Å, 0 to 2 Cr at 1.94–2.21 Å, 0 to 2 Si at 1.61–1.72 Å

---

## Crystal structures of SrCa7Mn6Cr2O22 (±6 kcal/mol)

a) P1, 424.7 Å³ per formula unit, energy above the lowest 0.1 kcal/mol; a = 7.447 Å, b = 7.534 Å, c = 7.571 Å, α = 90.3 °, β = 90.1 °, γ = 90.3 °
   Sr: 10 O at 2.40–3.05 Å
   Ca: 9 to 11 O at 2.26–3.15 Å
   Mn: 5 to 6 O at 1.84–1.97 Å
   Cr: 5 to 6 O at 1.70–2.05 Å
   O: 0 to 2 Cr at 1.70–2.05 Å, 0 to 2 Mn at 1.84–1.97 Å, 2 to 4 Ca at 2.26–3.15 Å, 0 to 1 Sr at 2.40–3.05 Å
b) P1, 434.1 Å³ per formula unit, energy above the lowest 0.0 kcal/mol; a = 10.644 Å, b = 10.687 Å, c = 15.264 Å, α = 89.9 °, β = 89.6 °, γ = 89.6 °
   Sr: 8 to 11 O at 2.36–3.37 Å
   Ca: 6 to 12 O at 2.23–3.14 Å
   Mn: 4 to 6 O at 1.81–2.07 Å
   Cr: 4 to 6 O at 1.70–2.10 Å
   O: 0 to 2 Mn at 1.81–2.07 Å, 0 to 4 Ca at 2.23–3.14 Å, 0 to 3 Sr at 2.36–3.37 Å, 0 to 2 Cr at 1.70–2.10 Å